## Crystal structures (computed, from a machine-learned potential, ±0.03 eV/atom)

### K2AgYBr6
Space group Fm-3m (No. 225), 40 atoms in the conventional cell
Cell: a = 11.050 Å
K ×8 at 0.2500 0.7500 0.2500; neighbours 12 Br at 3.91 Å
Y ×4 at 0.0000 0.0000 0.5000; neighbours 6 Br at 2.74 Å
Ag ×4 at 0.0000 0.0000 0.0000; neighbours 6 Br at 2.78 Å
Br ×24 at 0.2516 0.5000 0.5000; neighbours 1 Y at 2.74 Å, 1 Ag at 2.78 Å, 4 K at 3.91 Å
Volume 337.3 Å³ per formula unit, formation energy −1.721 eV/atom
Same arrangement of atoms: K2AgPrI6, Ca2AlVO6, Cs2TlInI6, Sr2TbZrO6

### Ag2MgBr2O4
Space group P1 (No. 1), 9 atoms in the conventional cell
Cell: a = 3.609 Å, b = 4.284 Å, c = 11.240 Å, α = 93.45 °, β = 90.36 °, γ = 90.20 °
Mg ×1 at 0.7985 0.3726 0.1348; neighbours 4 O at 1.94–2.00 Å, 1 Br at 2.78 Å
Ag ×1 at 0.8045 0.6603 0.6175; neighbours 5 Br at 2.79–2.82 Å
Ag ×1 at 0.3033 0.1353 0.3709; neighbours 1 O at 2.47 Å, 5 Br at 2.77–2.97 Å
Br ×1 at 0.3058 0.1661 0.6358; neighbours 5 Ag at 2.79–2.97 Å
Br ×1 at 0.8030 0.6432 0.3659; neighbours 5 Ag at 2.77–2.84 Å, 1 Mg at 2.78 Å
O ×1 at 0.7795 0.0956 0.9214; neighbours 1 O at 1.21 Å
O ×1 at 0.2986 0.5163 0.1035; neighbours 1 O at 1.58 Å, 2 Mg at 1.94 Å
O ×1 at 0.8589 0.8280 0.8940; neighbours 1 O at 1.21 Å
O ×1 at 0.2979 0.1789 0.1526; neighbours 1 O at 1.58 Å, 2 Mg at 2.00 Å, 1 Ag at 2.47 Å
Volume 173.5 Å³ per formula unit, formation energy −0.637 eV/atom